## Crystal structures (computed, ±0.7 kcal/mol per atom)

### Cs3LiF4
Space group C2/m (No. 12), 32 atoms in the conventional cell
Cell: a = 13.544 Å, b = 5.988 Å, c = 8.797 Å, β = 103.93 °
Cs ×4; neighbours 7 F at 2.87–3.18 Å
Cs ×4; neighbours 8 F at 2.97–3.84 Å
Cs ×4; neighbours 7 F at 2.89–3.04 Å
Li ×4; neighbours 4 F at 1.86–1.89 Å
F ×4; neighbours 6 Cs at 2.87–3.02 Å
F ×4; neighbours 2 Li at 1.86 Å, 6 Cs at 3.04–3.84 Å
F ×4; neighbours 1 Li at 1.89 Å, 5 Cs at 2.92–3.21 Å
F ×4; neighbours 1 Li at 1.86 Å, 5 Cs at 2.93–3.03 Å
Volume 173.1 Å³ per formula unit, formation energy -545 kcal/mol

### CsLiF2
Space group C2/c (No. 15), 32 atoms in the conventional cell
Cell: a = 5.956 Å, b = 11.574 Å, c = 8.059 Å, β = 93.96 °
Cs ×8; neighbours 10 F at 2.93–3.87 Å
Li ×8; neighbours 4 F at 1.83–1.88 Å
F ×4; neighbours 2 Li at 1.84 Å, 6 Cs at 3.06–3.87 Å
F ×4; neighbours 2 Li at 1.83 Å, 6 Cs at 3.09–3.83 Å
F ×8; neighbours 2 Li at 1.86–1.88 Å, 4 Cs at 2.93–3.12 Å
Volume 69.3 Å³ per formula unit, formation energy -282 kcal/mol

### CsLi2F3
Space group I4/mmm (No. 139), 12 atoms in the conventional cell
Cell: a = 3.984 Å, c = 9.967 Å
Cs ×2; neighbours 12 F at 2.82–3.19 Å
Li ×4; neighbours 5 F at 1.91–2.08 Å
F ×4; neighbours 4 Li at 2.08 Å, 4 Cs at 3.19 Å
F ×2; neighbours 2 Li at 1.91 Å, 4 Cs at 2.82 Å
Volume 79.1 Å³ per formula unit, formation energy -421 kcal/mol

### Cs2LiMoF6
Space group Fm-3m (No. 225), 40 atoms in the conventional cell
Cell: a = 8.582 Å
Cs ×8; neighbours 12 F at 3.04 Å
Li ×4; neighbours 6 F at 2.23 Å
Mo ×4; neighbours 6 F at 2.07 Å
F ×24; neighbours 1 Mo at 2.07 Å, 1 Li at 2.23 Å, 4 Cs at 3.04 Å
Volume 158.0 Å³ per formula unit, formation energy -661 kcal/mol

### Cs2LiNF6
Space group Cm (No. 8), 20 atoms in the conventional cell
Cell: a = 10.055 Å, b = 6.950 Å, c = 6.676 Å, β = 129.20 °
Cs ×2; neighbours 11 F at 2.81–3.62 Å
Cs ×2; neighbours 11 F at 2.77–3.57 Å
Li ×2; neighbours 3 F at 1.75–1.77 Å
N ×2; neighbours 3 F at 1.36–1.38 Å
F ×4; neighbours 1 Li at 1.77 Å, 4 Cs at 3.01–3.25 Å
F ×4; neighbours 1 N at 1.38 Å, 4 Cs at 3.11–3.41 Å
F ×2; neighbours 1 N at 1.36 Å, 4 Cs at 3.18–3.62 Å
F ×2; neighbours 1 Li at 1.75 Å, 2 Cs at 2.77–2.81 Å
Volume 180.8 Å³ per formula unit, formation energy -435 kcal/mol

### Cs2NaLiF6
Space group Imm2 (No. 44), 20 atoms in the conventional cell
Cell: a = 5.702 Å, b = 6.192 Å, c = 9.760 Å
Cs ×2; neighbours 12 F at 2.85–3.39 Å
Cs ×2; neighbours 12 F at 2.91–3.35 Å
Na ×2; neighbours 6 F at 2.10–2.48 Å
Li ×2; neighbours 5 F at 1.85–1.91 Å
F ×2; neighbours 1 Li at 1.85 Å, 1 Na at 2.24 Å, 4 Cs at 2.85–3.10 Å
F ×8; neighbours 1 Li at 1.91 Å, 1 Na at 2.48 Å, 4 Cs at 3.12–3.39 Å
F ×2; neighbours 1 Na at 2.10 Å, 4 Cs at 2.91–3.12 Å
Volume 172.3 Å³ per formula unit, formation energy -523 kcal/mol

### Cs2LiPrF6
Space group Fm-3m (No. 225), 40 atoms in the conventional cell
Cell: a = 8.867 Å
Cs ×8; neighbours 12 F at 3.14 Å
Li ×4; neighbours 6 F at 2.16 Å
Pr ×4; neighbours 6 F at 2.28 Å
F ×24; neighbours 1 Li at 2.16 Å, 1 Pr at 2.28 Å, 4 Cs at 3.14 Å
Volume 174.3 Å³ per formula unit, formation energy -812 kcal/mol

### Cs2LiV3F12
Space group R-3 (No. 148), 54 atoms in the conventional cell
Cell: a = 7.329 Å, c = 17.613 Å
Cs ×6; neighbours 18 F at 3.09–3.76 Å
Li ×3; neighbours 6 F at 2.03 Å
V ×9; neighbours 6 F at 1.87–1.99 Å
F ×18; neighbours 2 V at 1.93–1.99 Å, 3 Cs at 3.23–3.72 Å
F ×18; neighbours 1 V at 1.87 Å, 1 Li at 2.03 Å, 3 Cs at 3.09–3.76 Å
Volume 273.1 Å³ per formula unit, formation energy -1334 kcal/mol

---

Cs2LiYF6
Space group Fm-3m (No. 225), 40 atoms in the conventional cell
Cell: a = 8.744 Å
Cs ×8 at 0.2500 0.2500 0.2500; neighbours 12 F at 3.09 Å
Li ×4 at 0.0000 0.5000 0.0000; neighbours 6 F at 2.20 Å
Y ×4 at 0.0000 0.0000 0.0000; neighbours 6 F at 2.17 Å
F ×24 at 0.5000 0.0000 0.7487; neighbours 1 Y at 2.17 Å, 1 Li at 2.20 Å, 4 Cs at 3.09 Å
Volume 167.1 Å³ per formula unit, formation energy -832 kcal/mol

CsLu4F13
Space group Cm (No. 8), 108 atoms in the conventional cell
Cell: a = 13.498 Å, b = 7.888 Å, c = 16.673 Å, β = 92.78 °
Cs ×2 at 0.4761 0.0000 0.1111; neighbours 14 F at 2.97–3.92 Å
Cs ×2 at 0.5137 0.0000 0.3736; neighbours 14 F at 3.04–3.75 Å
Cs ×2 at 0.5051 0.0000 0.6290; neighbours 14 F at 3.01–3.84 Å
Lu ×4 at 0.2496 0.2359 0.2563; neighbours 7 F at 2.13–2.24 Å
Lu ×4 at 0.2484 0.2358 0.5099; neighbours 7 F at 2.13–2.26 Å
Lu ×4 at 0.2740 0.2372 0.7599; neighbours 7 F at 2.12–2.41 Å
Lu ×4 at 0.7258 0.7370 0.0020; neighbours 7 F at 2.13–2.39 Å
Lu ×2 at 0.0142 0.0000 0.2578; neighbours 7 F at 2.11–2.21 Å
Lu ×2 at 0.0126 0.0000 0.5084; neighbours 7 F at 2.09–2.24 Å
Lu ×2 at 0.0367 0.0000 0.7500; neighbours 6 F at 2.07–2.18 Å
Lu ×2 at 0.9920 0.0000 0.0113; neighbours 6 F at 2.07–2.19 Å
F ×2 at 0.1458 0.0000 0.0599; neighbours 3 Lu at 2.19–2.39 Å
F ×2 at 0.1742 0.0000 0.2893; neighbours 3 Lu at 2.20 Å
F ×2 at 0.1721 0.0000 0.5530; neighbours 3 Lu at 2.24–2.26 Å
F ×2 at 0.1836 0.0000 0.8105; neighbours 3 Lu at 2.18–2.41 Å
F ×4 at 0.3795 0.3158 0.0046; neighbours 2 Lu at 2.10–2.16 Å, 1 Cs at 3.29 Å
F ×4 at 0.3991 0.3196 0.2771; neighbours 2 Lu at 2.14 Å, 2 Cs at 3.33–3.92 Å
F ×4 at 0.3947 0.3226 0.4907; neighbours 2 Lu at 2.13 Å, 2 Cs at 3.63–3.70 Å
F ×4 at 0.4262 0.3258 0.7844; neighbours 2 Lu at 2.13–2.19 Å, 1 Cs at 3.84 Å
F ×4 at 0.5726 0.6995 0.9564; neighbours 2 Lu at 2.14–2.19 Å, 1 Cs at 3.78 Å
F ×4 at 0.5869 0.7394 0.2249; neighbours 2 Lu at 2.21–2.23 Å, 2 Cs at 3.13–3.40 Å
F ×4 at 0.5857 0.7520 0.5031; neighbours 2 Lu at 2.20–2.22 Å, 2 Cs at 3.04–3.10 Å
F ×4 at 0.6201 0.7172 0.7111; neighbours 2 Lu at 2.17–2.20 Å, 1 Cs at 3.01 Å
F ×2 at 0.7195 0.0000 0.2451; neighbours 2 Lu at 2.13 Å, 2 Cs at 3.59–3.88 Å
F ×2 at 0.7219 0.0000 0.5310; neighbours 2 Lu at 2.15 Å, 2 Cs at 3.42–3.75 Å
F ×2 at 0.7484 0.0000 0.7350; neighbours 2 Lu at 2.14 Å, 1 Cs at 3.65 Å
F ×2 at 0.6837 0.0000 0.0228; neighbours 2 Lu at 2.18 Å, 1 Cs at 3.23 Å
F ×2 at 0.2971 0.0000 0.9772; neighbours 2 Lu at 2.15 Å, 1 Cs at 3.21 Å
F ×2 at 0.3401 0.0000 0.2457; neighbours 2 Lu at 2.24 Å, 2 Cs at 2.97–3.09 Å
F ×2 at 0.3225 0.0000 0.4747; neighbours 2 Lu at 2.21 Å, 2 Cs at 3.15–3.48 Å
F ×2 at 0.3534 0.0000 0.7562; neighbours 2 Lu at 2.16 Å, 1 Cs at 3.02 Å
F ×4 at 0.2637 0.2358 0.1287; neighbours 2 Lu at 2.14 Å, 1 Cs at 3.44 Å
F ×4 at 0.7250 0.7741 0.3816; neighbours 2 Lu at 2.15 Å, 1 Cs at 3.36 Å
F ×4 at 0.3022 0.2215 0.6333; neighbours 2 Lu at 2.15–2.17 Å, 1 Cs at 3.25 Å
F ×4 at 0.7447 0.8002 0.8798; neighbours 2 Lu at 2.12 Å
F ×2 at 0.9694 0.0000 0.1332; neighbours 2 Lu at 2.07–2.13 Å
F ×2 at 0.0309 0.0000 0.3844; neighbours 2 Lu at 2.09–2.11 Å
F ×2 at 0.9806 0.0000 0.6322; neighbours 2 Lu at 2.07–2.13 Å
Volume 295.5 Å³ per formula unit, formation energy -1746 kcal/mol

CsMgF3
Space group Pm-3m (No. 221), 5 atoms in the conventional cell
Cell: a = 4.164 Å
Cs ×1 at 0.5000 0.5000 0.5000; neighbours 12 F at 2.94 Å
Mg ×1 at 0.0000 0.0000 0.0000; neighbours 6 F at 2.08 Å
F ×3 at 0.5000 0.0000 0.0000; neighbours 2 Mg at 2.08 Å, 4 Cs at 2.94 Å
Volume 72.2 Å³ per formula unit, formation energy -404 kcal/mol

Cs2MnF6
Space group Fm-3m (No. 225), 36 atoms in the conventional cell
Cell: a = 8.836 Å
Cs ×8 at 0.2500 0.2500 0.2500; neighbours 12 F at 3.15 Å
Mn ×4 at 0.0000 0.5000 0.0000; neighbours 6 F at 1.81 Å
F ×24 at 0.0000 0.5000 0.7956; neighbours 1 Mn at 1.81 Å, 4 Cs at 3.15 Å
Volume 172.5 Å³ per formula unit, formation energy -597 kcal/mol

Cs2MnF4
Space group I4/mmm (No. 139), 14 atoms in the conventional cell
Cell: a = 4.298 Å, c = 14.568 Å
Cs ×4 at 0.5000 0.5000 0.8509; neighbours 9 F at 3.02–3.06 Å
Mn ×2 at 0.5000 0.5000 0.5000; neighbours 6 F at 2.09–2.15 Å
F ×4 at 0.5000 0.5000 0.6434; neighbours 1 Mn at 2.09 Å, 5 Cs at 3.02–3.04 Å
F ×4 at 0.0000 0.5000 0.0000; neighbours 2 Mn at 2.15 Å, 4 Cs at 3.06 Å
Volume 134.6 Å³ per formula unit, formation energy -489 kcal/mol

Cs2MnF5
Space group P4/mmm (No. 123), 8 atoms in the conventional cell
Cell: a = 6.337 Å, c = 4.194 Å
Cs ×2 at 0.0000 0.5000 0.5000; neighbours 10 F at 3.09–3.17 Å
Mn ×1 at 0.5000 0.5000 0.0000; neighbours 6 F at 1.86–2.10 Å
F ×4 at 0.7072 0.7072 0.0000; neighbours 1 Mn at 1.86 Å, 4 Cs at 3.09 Å
F ×1 at 0.5000 0.5000 0.5000; neighbours 2 Mn at 2.10 Å, 4 Cs at 3.17 Å
Volume 168.4 Å³ per formula unit, formation energy -552 kcal/mol

Cs3MnF7
Space group P4/mbm (No. 127), 22 atoms in the conventional cell
Cell: a = 8.248 Å, c = 6.176 Å
Cs ×4 at 0.6910 0.1910 0.5000; neighbours 10 F at 2.95–3.13 Å
Cs ×2 at 0.0000 0.0000 0.0000; neighbours 14 F at 3.09–3.59 Å
Mn ×2 at 0.5000 0.0000 0.0000; neighbours 6 F at 1.80 Å
F ×8 at 0.8914 0.3914 0.7918; neighbours 1 Mn at 1.81 Å, 5 Cs at 2.95–3.59 Å
F ×2 at 0.5000 0.5000 0.5000; neighbours 6 Cs at 3.00–3.09 Å
F ×4 at 0.3455 0.8455 0.0000; neighbours 1 Mn at 1.80 Å, 4 Cs at 3.12 Å
Volume 210.1 Å³ per formula unit, formation energy -732 kcal/mol

CsMnMoO3F3
Space group Cc (No. 9), 36 atoms in the conventional cell
Cell: a = 11.126 Å, b = 9.519 Å, c = 7.447 Å, β = 125.15 °
Cs ×4 at 0.3773 0.3592 0.1000; neighbours 5 F at 2.91–3.82 Å, 5 O at 3.06–3.51 Å
Mn ×4 at 0.0111 0.5056 0.5012; neighbours 4 F at 2.05–2.20 Å, 2 O at 2.11–2.20 Å
Mo ×4 at 0.2200 0.2195 0.4803; neighbours 3 O at 1.71–1.78 Å, 2 F at 2.00 Å
O ×4 at 0.0673 0.1140 0.3552; neighbours 1 Mo at 1.71 Å, 2 Cs at 3.06–3.51 Å
O ×4 at 0.8663 0.3373 0.9710; neighbours 1 Mo at 1.75 Å, 1 Mn at 2.11 Å, 1 Cs at 3.40 Å
O ×4 at 0.2029 0.3769 0.5919; neighbours 1 Mo at 1.78 Å, 1 Mn at 2.20 Å, 2 Cs at 3.11–3.15 Å
F ×4 at 0.0232 0.4114 0.7586; neighbours 2 Mn at 2.05 Å, 2 Cs at 2.91–3.27 Å
F ×4 at 0.3201 0.8718 0.2763; neighbours 1 Mo at 2.01 Å, 1 Mn at 2.20 Å, 1 Cs at 3.05 Å
F ×4 at 0.1617 0.3332 0.2154; neighbours 1 Mo at 2.00 Å, 1 Mn at 2.15 Å, 2 Cs at 2.99–3.82 Å
Volume 161.2 Å³ per formula unit, formation energy -522 kcal/mol